# Relaxed crystal structure (calculated, from a machine-learned potential, ±3 kJ/mol per atom)

### CsPbBr3
Space group Amm2 (No. 38), 20 atoms in the conventional cell
Cell: a = 5.957 Å, b = 11.394 Å, c = 11.396 Å
Cs ×2 at 0.0000 0.5000 0.9926; neighbours 12 Br at 3.63–4.68 Å
Cs ×2 at 0.0000 0.5000 0.4957; neighbours 12 Br at 3.64–4.71 Å
Pb ×4 at 0.5000 0.7500 0.2427; neighbours 6 Br at 2.95–2.98 Å
Br ×4 at 0.5000 0.1831 0.9927; neighbours 2 Pb at 2.95 Å, 4 Cs at 3.64–4.68 Å
Br ×4 at 0.0000 0.2496 0.2426; neighbours 2 Pb at 2.98 Å, 4 Cs at 4.00–4.06 Å
Br ×2 at 0.5000 0.5000 0.8094; neighbours 2 Pb at 2.95 Å, 4 Cs at 3.64–4.65 Å
Br ×2 at 0.5000 0.5000 0.1753; neighbours 2 Pb at 2.95 Å, 4 Cs at 3.63–4.71 Å
Volume 193.4 Å³ per formula unit, formation energy −673 kJ/mol